Relaxed crystal structures (computed, ±0.05 eV/atom)

La2NdMn6Si6
Space group I4/mmm (No. 139), 30 atoms in the conventional cell
Cell: a = 4.010 Å, c = 31.835 Å
La ×4 at 0.0000 0.0000 0.6660; neighbours 8 Si at 3.12 Å, 8 Mn at 3.34 Å, 4 La at 4.01 Å
Nd ×2 at 0.5000 0.5000 0.5000; neighbours 8 Si at 3.10 Å, 8 Mn at 3.29 Å, 4 Nd at 4.01 Å
Mn ×8 at 0.5000 0.0000 0.5820; neighbours 4 Si at 2.42 Å, 4 Mn at 2.84 Å, 2 Nd at 3.29 Å, 2 La at 3.34 Å
Mn ×4 at 0.0000 0.5000 0.7500; neighbours 4 Si at 2.43 Å, 4 Mn at 2.84 Å, 4 La at 3.34 Å
Si ×4 at 0.0000 0.0000 0.5393; neighbours 4 Mn at 2.42 Å, 1 Si at 2.50 Å, 4 Nd at 3.10 Å
Si ×4 at 0.5000 0.5000 0.7071; neighbours 4 Mn at 2.43 Å, 1 Si at 2.62 Å, 4 La at 3.12 Å
Si ×4 at 0.0000 0.0000 0.8752; neighbours 4 Mn at 2.43 Å, 1 Si at 2.62 Å, 4 La at 3.12 Å
Volume 255.9 Å³ per formula unit, formation energy −0.599 eV/atom

---

LaMn3Ni2
Space group P6/mmm (No. 191), 18 atoms in the conventional cell
Cell: a = 9.218 Å, c = 4.167 Å
La ×2 at 0.3333 0.6667 0.5000; neighbours 6 Ni at 3.21 Å, 12 Mn at 3.24–3.38 Å, 2 La at 4.17 Å
La ×1 at 0.0000 0.0000 0.0000; neighbours 6 Ni at 2.88 Å, 12 Mn at 3.46 Å, 2 La at 4.17 Å
Mn ×3 at 0.5000 0.5000 0.0000; neighbours 4 Ni at 2.56 Å, 4 Mn at 2.78 Å, 4 La at 3.38 Å
Mn ×6 at 0.0000 0.2998 0.5000; neighbours 4 Ni at 2.55 Å, 5 Mn at 2.76–3.69 Å, 4 La at 3.24–3.46 Å
Ni ×6 at 0.1806 0.3613 0.0000; neighbours 6 Mn at 2.55 Å, 3 La at 2.88–3.21 Å, 2 Ni at 2.88 Å
Volume 102.2 Å³ per formula unit, formation energy −0.156 eV/atom